## Relaxed crystal structures (calculated, machine-learned potential, ±0.7 kcal/mol per atom)

Li24Mn7Cr5O36
Space group P1 (No. 1), 72 atoms in the conventional cell
Cell: a = 4.899 Å, b = 9.527 Å, c = 13.003 Å, α = 96.97 °, β = 100.29 °, γ = 94.63 °
Li: neighbours 6 O at 2.00–2.24 Å
Mn: neighbours 6 O at 1.88–1.93 Å, 0 to 1 Mn at 2.81 Å
Cr: neighbours 6 O at 1.83–1.97 Å
O: neighbours 0 to 2 Mn at 1.88–1.93 Å, 0 to 2 Cr at 1.83–1.97 Å, 4 Li at 2.00–2.24 Å
Volume 589.5 Å³ per formula unit, formation energy -3686 kcal/mol

Li4Mn3Cr5O16
Space group P1 (No. 1), 28 atoms in the conventional cell
Cell: a = 5.711 Å, b = 5.712 Å, c = 9.313 Å, α = 89.52 °, β = 89.34 °, γ = 60.07 °
Li ×1 at 0.3424 0.3263 0.8939; neighbours 4 O at 1.89–1.95 Å
Li ×1 at 0.9942 0.0050 0.9971; neighbours 4 O at 1.73–1.94 Å
Li ×1 at 0.9982 0.0010 0.4964; neighbours 4 O at 1.72–1.89 Å
Li ×1 at 0.6714 0.6690 0.3944; neighbours 4 O at 1.89–1.97 Å
Mn ×1 at 0.6568 0.1761 0.2165; neighbours 6 O at 1.87–2.00 Å
Mn ×1 at 0.8317 0.3370 0.7135; neighbours 6 O at 1.89–1.93 Å, 1 Mn at 2.81 Å
Mn ×1 at 0.8315 0.8299 0.7141; neighbours 6 O at 1.89–1.94 Å, 1 Mn at 2.81 Å
Cr ×1 at 0.1683 0.1721 0.2152; neighbours 6 O at 1.93–2.01 Å
Cr ×1 at 0.3271 0.3392 0.4852; neighbours 6 O at 1.98–2.05 Å
Cr ×1 at 0.1614 0.6684 0.2077; neighbours 6 O at 1.86–1.99 Å
Cr ×1 at 0.3384 0.8305 0.7136; neighbours 6 O at 1.94–1.98 Å
Cr ×1 at 0.6671 0.6589 0.9832; neighbours 6 O at 1.98–2.06 Å
O ×1 at 0.1550 0.1694 0.6002; neighbours 1 Li at 1.89 Å, 1 Mn at 1.91 Å, 2 Cr at 1.98 Å
O ×1 at 0.0401 0.4899 0.3386; neighbours 1 Li at 1.89 Å, 3 Cr at 1.92–1.98 Å
O ×1 at 0.3430 0.3315 0.1035; neighbours 1 Mn at 1.88 Å, 2 Cr at 1.93 Å, 1 Li at 1.95 Å
O ×1 at 0.9881 0.0047 0.3113; neighbours 1 Li at 1.72 Å, 1 Mn at 1.87 Å, 2 Cr at 1.93 Å
O ×1 at 0.9908 0.0026 0.8115; neighbours 1 Li at 1.73 Å, 2 Mn at 1.89 Å, 1 Cr at 1.94 Å
O ×1 at 0.1558 0.6768 0.6011; neighbours 1 Li at 1.88 Å, 1 Mn at 1.91 Å, 2 Cr at 1.98 Å
O ×1 at 0.4859 0.0407 0.3404; neighbours 1 Mn at 1.90 Å, 1 Li at 1.91 Å, 2 Cr at 1.97–2.00 Å
O ×1 at 0.4804 0.4842 0.3355; neighbours 1 Mn at 1.89 Å, 1 Li at 1.94 Å, 2 Cr at 1.99–2.02 Å
O ×1 at 0.3280 0.8243 0.1038; neighbours 3 Cr at 1.86–2.01 Å, 1 Li at 1.94 Å
O ×1 at 0.6741 0.1640 0.6048; neighbours 1 Li at 1.89 Å, 2 Mn at 1.93 Å, 1 Cr at 2.05 Å
O ×1 at 0.5274 0.5098 0.8384; neighbours 1 Li at 1.89 Å, 1 Mn at 1.90 Å, 2 Cr at 1.97 Å
O ×1 at 0.5277 0.9582 0.8395; neighbours 1 Li at 1.89 Å, 1 Mn at 1.90 Å, 2 Cr at 1.98–1.99 Å
O ×1 at 0.6786 0.6614 0.6064; neighbours 2 Mn at 1.89 Å, 1 Cr at 1.95 Å, 1 Li at 1.97 Å
O ×1 at 0.8326 0.3242 0.1004; neighbours 1 Li at 1.85 Å, 1 Mn at 1.92 Å, 2 Cr at 1.98 Å
O ×1 at 0.9660 0.5146 0.8356; neighbours 2 Mn at 1.93 Å, 1 Li at 1.94 Å, 1 Cr at 2.01 Å
O ×1 at 0.8390 0.8298 0.1061; neighbours 2 Cr at 1.86–2.06 Å, 1 Li at 1.91 Å, 1 Mn at 2.00 Å
Volume 263.3 Å³ per formula unit, formation energy -1424 kcal/mol

Li4Mn5Cr3O16
Space group Cm (No. 8), 56 atoms in the conventional cell
Cell: a = 9.975 Å, b = 5.687 Å, c = 9.287 Å, β = 91.95 °
Li ×2 at 0.8290 0.5000 0.8990; neighbours 4 O at 1.89–1.96 Å
Li ×2 at 0.5017 0.5000 0.9980; neighbours 4 O at 1.72–1.89 Å
Li ×2 at 0.9929 0.0000 0.4927; neighbours 4 O at 1.74–1.91 Å
Li ×2 at 0.6695 0.0000 0.3942; neighbours 4 O at 1.83–2.01 Å
Mn ×2 at 0.8380 0.5000 0.4833; neighbours 6 O at 1.96–2.23 Å
Mn ×2 at 0.6764 0.5000 0.2127; neighbours 6 O at 1.86–1.96 Å
Mn ×2 at 0.6698 0.0000 0.9874; neighbours 6 O at 1.88–2.00 Å
Mn ×4 at 0.5783 0.2477 0.7165; neighbours 6 O at 1.88–1.94 Å, 1 Mn at 2.82 Å
Cr ×4 at 0.9217 0.7424 0.2111; neighbours 6 O at 1.91–2.02 Å
Cr ×2 at 0.8247 0.0000 0.7159; neighbours 6 O at 1.94–1.99 Å
O ×4 at 0.9151 0.7535 0.6027; neighbours 2 Mn at 1.91–1.96 Å, 1 Li at 1.91 Å, 1 Cr at 1.99 Å
O ×2 at 0.9927 0.5000 0.3337; neighbours 1 Li at 1.83 Å, 2 Cr at 1.91 Å, 1 Mn at 2.11 Å
O ×2 at 0.8290 0.5000 0.1023; neighbours 1 Mn at 1.86 Å, 1 Li at 1.89 Å, 2 Cr at 1.93 Å
O ×2 at 0.5142 0.5000 0.3070; neighbours 1 Li at 1.74 Å, 1 Mn at 1.87 Å, 2 Cr at 1.93 Å
O ×2 at 0.9997 0.0000 0.8130; neighbours 1 Li at 1.72 Å, 2 Mn at 1.88 Å, 1 Cr at 1.94 Å
O ×4 at 0.7646 0.7200 0.3385; neighbours 2 Mn at 1.91–1.96 Å, 1 Li at 1.93 Å, 1 Cr at 2.00 Å
O ×2 at 0.8353 0.0000 0.0898; neighbours 1 Mn at 1.88 Å, 1 Li at 1.89 Å, 2 Cr at 2.02 Å
O ×2 at 0.6526 0.5000 0.6112; neighbours 3 Mn at 1.90–2.23 Å, 1 Li at 1.91 Å
O ×4 at 0.7328 0.2219 0.8437; neighbours 1 Li at 1.91 Å, 2 Mn at 1.92–1.96 Å, 1 Cr at 1.98 Å
O ×2 at 0.6535 0.0000 0.6094; neighbours 2 Mn at 1.89 Å, 1 Cr at 1.94 Å, 1 Li at 2.01 Å
O ×4 at 0.5897 0.2518 0.0955; neighbours 1 Li at 1.88 Å, 2 Mn at 1.94–1.96 Å, 1 Cr at 2.02 Å
O ×2 at 0.5167 0.0000 0.8423; neighbours 3 Mn at 1.94–2.00 Å, 1 Li at 1.96 Å
Volume 263.3 Å³ per formula unit, formation energy -1389 kcal/mol

---

## Relaxed crystal structure (±3 kJ/mol per atom)

### Li4Mn3Cr2O10
Space group P1 (No. 1), 19 atoms in the conventional cell
Cell: a = 4.945 Å, b = 5.180 Å, c = 7.668 Å, α = 71.16 °, β = 71.32 °, γ = 79.52 °
Li ×1 at 0.2341 0.4873 0.5430; neighbours 4 O at 1.93–2.09 Å
Li ×1 at 0.4982 0.0120 0.4952; neighbours 6 O at 2.01–2.16 Å
Li ×1 at 0.6057 0.5200 0.7687; neighbours 6 O at 1.99–2.39 Å
Li ×1 at 0.8015 0.5097 0.4090; neighbours 6 O at 1.99–2.35 Å
Mn ×1 at 0.9936 0.4994 0.0086; neighbours 6 O at 2.07–2.18 Å
Mn ×1 at 0.6884 0.0005 0.1131; neighbours 6 O at 1.82–2.02 Å
Mn ×1 at 0.3046 0.0004 0.8954; neighbours 6 O at 1.86–2.01 Å
Cr ×1 at 0.1018 0.9909 0.3120; neighbours 6 O at 1.92–2.05 Å
Cr ×1 at 0.8999 0.0013 0.6937; neighbours 6 O at 1.89–2.06 Å
O ×1 at 0.0386 0.7892 0.1392; neighbours 3 Mn at 1.90–2.13 Å, 1 Cr at 2.05 Å, 1 Li at 2.21 Å
O ×1 at 0.3504 0.2064 0.0539; neighbours 3 Mn at 1.91–2.15 Å, 1 Cr at 2.05 Å, 1 Li at 2.39 Å
O ×1 at 0.1178 0.2224 0.4594; neighbours 2 Cr at 1.89–1.92 Å, 3 Li at 1.93–2.05 Å
O ×1 at 0.2442 0.7764 0.7670; neighbours 2 Mn at 1.86–2.12 Å, 1 Cr at 2.01 Å, 2 Li at 2.02–2.16 Å
O ×1 at 0.4698 0.7843 0.3337; neighbours 1 Mn at 1.82 Å, 1 Cr at 1.96 Å, 3 Li at 2.01–2.07 Å
O ×1 at 0.5318 0.2238 0.6744; neighbours 1 Mn at 1.86 Å, 1 Cr at 1.99 Å, 4 Li at 2.03–2.27 Å
O ×1 at 0.7626 0.2141 0.2422; neighbours 2 Mn at 1.85–2.07 Å, 1 Cr at 1.98 Å, 2 Li at 2.03–2.35 Å
O ×1 at 0.8768 0.7605 0.5502; neighbours 2 Cr at 1.94 Å, 4 Li at 1.99–2.16 Å
O ×1 at 0.6447 0.7918 0.9452; neighbours 3 Mn at 1.90–2.15 Å, 1 Cr at 2.02 Å, 1 Li at 2.31 Å
O ×1 at 0.9482 0.2137 0.8657; neighbours 3 Mn at 1.94–2.18 Å, 1 Cr at 2.06 Å, 1 Li at 2.24 Å
Volume 175.4 Å³ per formula unit, formation energy -3996 kJ/mol